# Relaxed crystal structures (calculated, machine-learned potential, ±0.7 kcal/mol per atom)

CaZr3SiS5O24
Space group P1 (No. 1), 102 atoms in the conventional cell
Cell: a = 8.885 Å, b = 8.905 Å, c = 22.960 Å, α = 89.49 °, β = 89.69 °, γ = 60.12 °
Ca: neighbours 6 O at 2.15–2.39 Å
Zr: neighbours 6 O at 1.88–2.27 Å
Si: neighbours 4 O at 1.55–1.67 Å
S: neighbours 4 O at 1.43–1.51 Å
O: neighbours 0 to 1 S at 1.43–1.51 Å, 0 to 1 Ca at 2.15–2.39 Å, 0 to 1 Zr at 1.88–2.27 Å, 0 to 1 Si at 1.55–1.67 Å
Volume 525.0 Å³ per formula unit, formation energy -1897 kcal/mol

Ca4Ta2S9O36
Space group P3c1 (No. 158), 102 atoms in the conventional cell
Cell: a = 8.813 Å, c = 22.865 Å
Ca ×2 at 0.6667 0.3333 0.3552; neighbours 6 O at 2.29 Å
Ca ×2 at 0.6667 0.3333 0.6377; neighbours 6 O at 2.35 Å
Ca ×2 at 0.3333 0.6667 0.6925; neighbours 6 O at 2.30 Å
Ca ×2 at 0.0000 0.0000 0.0418; neighbours 6 O at 2.29–2.32 Å
Ta ×2 at 0.3333 0.6667 0.9792; neighbours 6 O at 1.91–2.02 Å
Ta ×2 at 0.0000 0.0000 0.3187; neighbours 6 O at 1.89–2.04 Å
S ×6 at 0.9468 0.3073 0.2495; neighbours 4 O at 1.44–1.57 Å
S ×6 at 0.6058 0.6491 0.5814; neighbours 4 O at 1.44–1.57 Å
S ×6 at 0.2617 0.9745 0.9202; neighbours 4 O at 1.43–1.51 Å
O ×6 at 0.8975 0.3849 0.2959; neighbours 1 S at 1.44 Å, 1 Ca at 2.29 Å
O ×6 at 0.4234 0.2558 0.6994; neighbours 1 S at 1.44 Å, 1 Ca at 2.37 Å
O ×6 at 0.4793 0.5826 0.6282; neighbours 1 S at 1.44 Å, 1 Ca at 2.31 Å
O ×6 at 0.1407 0.6400 0.0250; neighbours 1 S at 1.57 Å, 1 Ta at 1.91 Å
O ×6 at 0.1944 0.9945 0.9748; neighbours 1 S at 1.43 Å, 1 Ca at 2.32 Å
O ×6 at 0.7911 0.9129 0.3738; neighbours 1 S at 1.51 Å, 1 Ta at 2.04 Å
O ×6 at 0.7136 0.1294 0.4007; neighbours 1 S at 1.43 Å, 1 Ca at 2.29 Å
O ×6 at 0.6783 0.5377 0.5691; neighbours 1 S at 1.44 Å, 1 Ca at 2.35 Å
O ×6 at 0.2763 0.4075 0.7359; neighbours 1 S at 1.44 Å, 1 Ca at 2.30 Å
O ×6 at 0.3000 0.8267 0.9243; neighbours 1 S at 1.50 Å, 1 Ta at 2.02 Å
O ×6 at 0.0947 0.8314 0.0881; neighbours 1 S at 1.44 Å, 1 Ca at 2.29 Å
O ×6 at 0.9209 0.1304 0.2754; neighbours 1 S at 1.57 Å, 1 Ta at 1.89 Å
Volume 769.1 Å³ per formula unit, formation energy -2517 kcal/mol
Same arrangement of atoms: Mg4Nb2S9O36

CaTiS3O12
Space group R3c (No. 161), 102 atoms in the conventional cell
Cell: a = 8.568 Å, c = 22.866 Å
Ca ×6 at 0.3333 0.6667 0.0323; neighbours 6 O at 2.28 Å
Ti ×6 at 0.3333 0.6667 0.3184; neighbours 6 O at 1.93–1.96 Å
S ×18 at 0.2485 0.9480 0.2496; neighbours 4 O at 1.43–1.51 Å
O ×18 at 0.2078 0.0301 0.2973; neighbours 1 S at 1.43 Å, 1 Ca at 2.28 Å
O ×18 at 0.4512 0.2293 0.0348; neighbours 1 S at 1.51 Å, 1 Ti at 1.96 Å
O ×18 at 0.3001 0.3938 0.0601; neighbours 1 S at 1.44 Å, 1 Ca at 2.30 Å
O ×18 at 0.2276 0.7711 0.2690; neighbours 1 S at 1.50 Å, 1 Ti at 1.93 Å
Volume 242.3 Å³ per formula unit, formation energy -833 kcal/mol
Same arrangement of atoms: CaGeS3O12, CaSnS3O12, CaHfS3O12, CaZrS3O12

CaZrS3O12
Space group R3c (No. 161), 102 atoms in the conventional cell
Cell: a = 8.906 Å, c = 23.622 Å
Ca ×6 at 0.3333 0.6667 0.0268; neighbours 6 O at 2.28 Å
Zr ×6 at 0.3333 0.6667 0.3163; neighbours 6 O at 2.06–2.09 Å
S ×18 at 0.2655 0.9711 0.2502; neighbours 4 O at 1.43–1.50 Å
O ×18 at 0.2097 0.0324 0.2974; neighbours 1 S at 1.43 Å, 1 Ca at 2.29 Å
O ×18 at 0.4516 0.2604 0.0349; neighbours 1 S at 1.50 Å, 1 Zr at 2.09 Å
O ×18 at 0.3205 0.4261 0.0655; neighbours 1 S at 1.44 Å, 1 Ca at 2.28 Å
O ×18 at 0.2559 0.8033 0.2655; neighbours 1 S at 1.50 Å, 1 Zr at 2.06 Å
Volume 270.4 Å³ per formula unit, formation energy -884 kcal/mol
Same arrangement of atoms: CaHfS3O12, CaTiS3O12, CaSnS3O12, MgHfS3O12

Ca2Sb2O5
Space group Pbam (No. 55), 18 atoms in the conventional cell
Cell: a = 6.536 Å, b = 10.077 Å, c = 4.190 Å
Ca ×4 at 0.6528 0.8585 0.5000; neighbours 7 O at 2.37–2.72 Å
Sb ×4 at 0.7260 0.6016 0.0000; neighbours 4 O at 1.94–2.14 Å
O ×2 at 0.0000 0.5000 0.0000; neighbours 2 Sb at 2.06 Å, 4 Ca at 2.72 Å
O ×4 at 0.6964 0.2873 0.0000; neighbours 1 Sb at 1.94 Å, 2 Ca at 2.42 Å
O ×4 at 0.7064 0.1122 0.5000; neighbours 2 Sb at 2.14 Å, 3 Ca at 2.37–2.65 Å
Volume 138.0 Å³ per formula unit, formation energy -449 kcal/mol

CaSb2O4
Space group P2_1/c (No. 14), 28 atoms in the conventional cell
Cell: a = 12.926 Å, b = 6.776 Å, c = 5.679 Å, β = 93.59 °
Ca ×4 at 0.2319 0.9144 0.2038; neighbours 6 O at 2.23–2.53 Å
Sb ×4 at 0.9438 0.4625 0.7261; neighbours 3 O at 1.94–2.08 Å
Sb ×4 at 0.5956 0.6036 0.7575; neighbours 3 O at 1.87–2.03 Å
O ×4 at 0.8743 0.2569 0.0653; neighbours 1 Sb at 1.94 Å, 2 Ca at 2.23–2.30 Å
O ×4 at 0.6620 0.6773 0.0750; neighbours 2 Sb at 2.01–2.03 Å, 1 Ca at 2.53 Å
O ×4 at 0.0809 0.3929 0.5952; neighbours 2 Sb at 2.02–2.08 Å, 1 Ca at 2.40 Å
O ×4 at 0.3152 0.5986 0.3264; neighbours 1 Sb at 1.87 Å, 2 Ca at 2.46–2.48 Å
Volume 124.1 Å³ per formula unit, formation energy -311 kcal/mol

# Isostructural Ca4G2O, G = As, Sb and Bi, I4/mmm (No. 139) (±0.03 eV per atom)

- Ca4As2O: a 4.523 Å, c 15.348 Å, volume per formula unit 157.0 Å³, G–Ca distance 2.94 Å, formation energy from the elements -13.43 eV per formula unit
- Ca4Sb2O: a 4.666 Å, c 16.188 Å, volume per formula unit 176.2 Å³, G–Ca distance 3.16 Å, formation energy from the elements -12.81 eV per formula unit
- Ca4Bi2O: a 4.707 Å, c 16.392 Å, volume per formula unit 181.6 Å³, G–Ca distance 3.20 Å, formation energy from the elements -11.94 eV per formula unit

# Solid-state reactions, energies at 0 K

2 CaO + ZrBr4 -> 2 CaBr2 + ZrO2
Formation energies (kcal/mol): CaO -152; ZrBr4 -167; CaBr2 -161; ZrO2 -263.
ΔE = 2×(-161) + 1×(-263) − 2×(-152) − 1×(-167) = -114 ± 3 kcal/mol

BeF2 + ZnCl2 -> BeCl2 + ZnF2
Formation energies (kcal/mol): BeF2 -247.39; ZnCl2 -100.39; BeCl2 -119.70; ZnF2 -184.64.
ΔE = 1×(-119.70) + 1×(-184.64) − 1×(-247.39) − 1×(-100.39) ≈ 43 ± 1 kcal/mol

3 CdS + 2 GaF3 -> 3 CdF2 + Ga2S3
Formation energies (kcal/mol): CdS -36.93; GaF3 -271.30; CdF2 -168.60; Ga2S3 -100.01.
ΔE = 3×(-168.60) + 1×(-100.01) − 3×(-36.93) − 2×(-271.30) ≈ 48 ± 7 kcal/mol

BaO + CdS -> BaS + CdO
Formation energies (kcal/mol): BaO -132; CdS -37; BaS -113; CdO -61.
ΔE = 1×(-113) + 1×(-61) − 1×(-132) − 1×(-37) = -5 ± 2 kcal/mol

Na2S + CaI2 -> 2 NaI + CaS
Formation energies (kcal/mol): Na2S -89; CaI2 -128; NaI -69; CaS -114.
ΔE = 2×(-69) + 1×(-114) − 1×(-89) − 1×(-128) = -35 ± 3 kcal/mol

2 LiI + Ag2O -> Li2O + 2 AgI
Formation energies (kcal/mol): LiI -65.0; Ag2O -8.3; Li2O -143.6; AgI -14.9.
ΔE = 1×(-143.6) + 2×(-14.9) − 2×(-65.0) − 1×(-8.3) ≈ -35 ± 3 kcal/mol

# Mixtures of solids and their lowest-energy products at 0 K

CaO + ZrO2 = CaZrO3
Formation energies (kcal/mol): CaO −152; ZrO2 −263; CaZrO3 −422.
ΔE = 1×(−422) − 1×(−152) − 1×(−263) = −7 ± 1.9 kcal/mol

B2O3 + Re: no products of lower energy found

AlI3 + RbI: no products of lower energy found

3 GeBr2 + 2 SbBr3 = 2 Sb + 3 GeBr4
Formation energies (kcal/mol): GeBr2 −39.9; SbBr3 −60.0; Sb 0.0; GeBr4 −82.5.
ΔE = 2×(0.0) + 3×(−82.5) − 3×(−39.9) − 2×(−60.0) ≈ −8 ± 8 kcal/mol

Cr2Te3 + PdTe: no products of lower energy found

PbSe + Ag2Se: no products of lower energy found

HgTe + Dy2Te3: no products of lower energy found

YCl3 + Zr: no products of lower energy found

3 FeSe + 2 Gd = 3 Fe + Gd2Se3
Formation energies (kcal/mol): FeSe −13.6; Gd 0.0; Fe 0.0; Gd2Se3 −249.6.
ΔE = 3×(0.0) + 1×(−249.6) − 3×(−13.6) − 2×(0.0) ≈ −209 ± 7 kcal/mol

Mn3N2 + SmN: no products of lower energy found